## Relaxed crystal structure (computed, ±1.2 kcal/mol per atom)

### CsMg14Sb
Space group P-6m2 (No. 187), 16 atoms in the conventional cell
Cell: a = 6.554 Å, c = 10.852 Å
Cs ×1 at 0.6667 0.3333 0.0000
Mg ×3 at 0.6747 0.8374 0.0000
Mg ×3 at 0.6541 0.8270 0.5000
Mg ×6 at 0.8383 0.1617 0.2706
Mg ×2 at 0.3333 0.6667 0.2432
Sb ×1 at 0.6667 0.3333 0.5000
Volume 403.6 Å³ per formula unit, formation energy 49 kcal/mol

---

### CsMg6Si
Space group P1 (No. 1), 8 atoms in the conventional cell
Cell: a = 4.104 Å, b = 6.398 Å, c = 8.691 Å, α = 99.67 °, β = 90.47 °, γ = 90.10 °
Cs ×1 at 0.5086 0.2893 0.5577; neighbours 12 Mg at 3.46–4.21 Å, 2 Si at 3.55 Å, 2 Cs at 4.10 Å
Mg ×1 at 0.9969 0.5981 0.9347; neighbours 8 Mg at 3.07–3.30 Å, 2 Cs at 4.04–4.12 Å
Mg ×1 at 0.9961 0.1088 0.9154; neighbours 1 Si at 2.67 Å, 8 Mg at 3.07–3.30 Å, 2 Cs at 4.01–4.09 Å
Mg ×1 at 0.0053 0.7640 0.3714; neighbours 1 Si at 2.87 Å, 4 Mg at 3.17–3.46 Å, 4 Cs at 4.03–4.21 Å
Mg ×1 at 0.5007 0.8918 0.1244; neighbours 2 Si at 2.63 Å, 9 Mg at 3.07–3.50 Å, 1 Cs at 4.18 Å
Mg ×1 at 0.5018 0.3908 0.1554; neighbours 2 Si at 2.75 Å, 8 Mg at 3.16–3.46 Å, 1 Cs at 3.66 Å
Mg ×1 at 0.4880 0.8223 0.7160; neighbours 5 Mg at 3.07–3.50 Å, 2 Cs at 3.46–3.49 Å
Si ×1 at 0.0026 0.1348 0.2251; neighbours 6 Mg at 2.63–2.87 Å, 2 Cs at 3.55 Å
Volume 225.0 Å³ per formula unit, formation energy 28 kcal/mol